## Median bond lengths in relaxed crystals (calculated)

bond  neighbours  average length, median (Å)  average length, middle 80% (Å)  crystals  example
K–N   8           3.04                        2.91–3.16                       14        KBC4N4
Rb–N  8           3.22                        3.07–3.30                       18        RbNbN2
Cs–N  8           3.24                        3.21–3.58                       6         Cs2LiCrC6N6


## Relaxed crystal structure (±0.03 eV per atom)

K3NS3O11
Space group P2_1/c (No. 14), 72 atoms in the conventional cell
Cell: a = 5.767 Å, b = 11.323 Å, c = 18.068 Å, β = 107.43 °
K ×4 at 0.7520 0.6054 0.0027
K ×4 at 0.4448 0.9036 0.6930
K ×4 at 0.6938 0.5366 0.4372
S ×4 at 0.1133 0.6252 0.3515
S ×4 at 0.1056 0.8879 0.3559
S ×4 at 0.2478 0.7473 0.5004
N ×4 at 0.1137 0.7546 0.4029
O ×4 at 0.9541 0.7080 0.1610
O ×4 at 0.4951 0.6458 0.7307
O ×4 at 0.1468 0.5363 0.4113
O ×4 at 0.8778 0.6218 0.2949
O ×4 at 0.6827 0.3660 0.6790
O ×4 at 0.0131 0.8585 0.2756
O ×4 at 0.9442 0.9601 0.3854
O ×4 at 0.6474 0.0667 0.6196
O ×4 at 0.2722 0.8695 0.5254
O ×4 at 0.0780 0.6828 0.5301
O ×4 at 0.5192 0.3104 0.4862
Volume 281.4 Å³ per formula unit, formation energy -22.01 eV per formula unit


## Reactions of solids, 0 K

2 K3N + Gd2S3 ⟶ 3 K2S + 2 GdN
Formation energies (eV): K3N 1.928; Gd2S3 -11.974; K2S -3.761; GdN -3.496.
ΔE = 3×(-3.761) + 2×(-3.496) − 2×(1.928) − 1×(-11.974) ≈ -10.16 ± 0.4 eV

Li2Te + 2 AgCl ⟶ 2 LiCl + Ag2Te
Formation energies (eV): Li2Te -3.6041; AgCl -1.3210; LiCl -4.2497; Ag2Te -0.3415.
ΔE = 2×(-4.2497) + 1×(-0.3415) − 1×(-3.6041) − 2×(-1.3210) ≈ -2.59 ± 0.2 eV

3 Rb2Se + 2 LaBr3 ⟶ 6 RbBr + La2Se3
Formation energies (eV): Rb2Se -3.748; LaBr3 -9.172; RbBr -4.027; La2Se3 -11.515.
ΔE = 6×(-4.027) + 1×(-11.515) − 3×(-3.748) − 2×(-9.172) ≈ -6.09 ± 0.5 eV

Rb2Te + CdBr2 ⟶ 2 RbBr + CdTe
Formation energies (eV): Rb2Te -3.519; CdBr2 -3.164; RbBr -4.027; CdTe -1.063.
ΔE = 2×(-4.027) + 1×(-1.063) − 1×(-3.519) − 1×(-3.164) ≈ -2.43 ± 0.18 eV

BeSe + BaO ⟶ BeO + BaSe
Formation energies (eV): BeSe -2.11; BaO -5.73; BeO -6.33; BaSe -4.79.
ΔE = 1×(-6.33) + 1×(-4.79) − 1×(-2.11) − 1×(-5.73) = -3.28 ± 0.12 eV

3 CaS + Al2Se3 ⟶ 3 CaSe + Al2S3
Formation energies (eV): CaS -4.925; Al2Se3 -5.270; CaSe -4.628; Al2S3 -6.615.
ΔE = 3×(-4.628) + 1×(-6.615) − 3×(-4.925) − 1×(-5.270) ≈ -0.45 ± 0.3 eV

6 Li2Se + Zr3N4 ⟶ 4 Li3N + 3 ZrSe2
Formation energies (eV): Li2Se -4.36; Zr3N4 -11.78; Li3N -1.74; ZrSe2 -4.56.
ΔE = 4×(-1.74) + 3×(-4.56) − 6×(-4.36) − 1×(-11.78) = 17.30 ± 0.9 eV

K2Te + BeCl2 ⟶ 2 KCl + BeTe
Formation energies (eV): K2Te -3.56; BeCl2 -5.19; KCl -4.53; BeTe -1.12.
ΔE = 2×(-4.53) + 1×(-1.12) − 1×(-3.56) − 1×(-5.19) = -1.43 ± 0.18 eV